## Isostructural Cs3LCl6, L = La, Ce, Sm, Gd and Tb, Fm-3m (No. 225) (calculated, ±0.7 kcal/mol per atom)

- Cs3LaCl6: a 11.900 Å, formation energy from the elements −557 kcal/mol
- Cs3CeCl6: a 11.835 Å, formation energy from the elements −557 kcal/mol
- Cs3SmCl6: a 11.706 Å, formation energy from the elements −557 kcal/mol
- Cs3GdCl6: a 11.663 Å, formation energy from the elements −558 kcal/mol
- Cs3TbCl6: a 11.617 Å, formation energy from the elements −560 kcal/mol

## Isostructural CsLCl3, L = Ti, V, Co and Ni, P6_3/mmc (No. 194)

compound: CsTiCl3, CsVCl3, CsCoCl3, CsNiCl3
a (Å): 7.195, 7.148, 7.123, 7.084
c (Å): 6.071, 5.997, 5.966, 5.883
L–Cl distance (Å): 2.52, 2.48, 2.44, 2.40
energy of formation (kcal/mol): -237, -228, -191, -190